PtGa3 polymorphs (calculated, ±0.6 kcal/mol)

a) Fm-3m, 64.0 Å³ per formula unit, energy above the lowest 25.7 kcal/mol; a = 6.350 Å
   Ga (0.250, 0.250, 0.250): 4 Pt at 2.75 Å, 4 Ga at 2.75 Å
   Ga (0.000, 0.000, 0.500): 8 Ga at 2.75 Å, 6 Pt at 3.17 Å
   Pt (0.000, 0.000, 0.000): 14 Ga at 2.75–3.17 Å
b) Pm-3m, 62.6 Å³ per formula unit, energy above the lowest 26.1 kcal/mol; a = 3.970 Å
   Ga (0.000, 0.500, 0.500): 8 Ga at 2.81 Å, 4 Pt at 2.81 Å
   Pt (0.000, 0.000, 0.000): 12 Ga at 2.81 Å
c) P2_1/m, 65.1 Å³ per formula unit, energy above the lowest 0.0 kcal/mol; a = 4.944 Å, b = 4.147 Å, c = 6.785 Å, β = 110.6 °
   Ga (0.792, 0.250, 0.449): 4 Pt at 2.56–2.72 Å, 6 Ga at 2.72–2.97 Å
   Ga (0.531, 0.250, 0.770): 5 Ga at 2.48–2.89 Å, 3 Pt at 2.59–3.00 Å
   Ga (0.130, 0.250, 0.908): 5 Ga at 2.48–2.97 Å, 3 Pt at 2.58–2.73 Å
   Pt (0.796, 0.750, 0.696): 10 Ga at 2.56–3.00 Å

* * *

PtH8N2Cl2O2 polymorphs (±2 kcal/mol)

A) P2_1/c, 157.9 Å³ per formula unit, energy above the lowest 1.0 kcal/mol; a = 5.940 Å, b = 6.785 Å, c = 8.164 Å, β = 106.3 °
   H: 0 to 1 N at 1.02 Å, 0 to 1 O at 0.97 Å
   Pt: 2 O at 2.00 Å, 2 N at 2.04 Å, 2 Cl at 2.31 Å
   N: 3 H at 1.02 Å, 1 Pt at 2.04 Å
   Cl: 1 Pt at 2.31 Å
   O: 1 H at 0.97 Å, 1 Pt at 2.00 Å
B) P2_1/m, 155.5 Å³ per formula unit, energy above the lowest 0.0 kcal/mol; a = 6.398 Å, b = 7.425 Å, c = 6.547 Å, β = 90.5 °
   H: 0 to 1 O at 0.97 Å, 0 to 1 N at 1.02 Å
   Pt: 2 O at 1.98 Å, 2 N at 2.03 Å, 2 Cl at 2.32 Å
   N: 3 H at 1.02 Å, 1 Pt at 2.03 Å
   Cl: 1 Pt at 2.32 Å
   O: 1 H at 0.97 Å, 1 Pt at 1.98 Å

* * *

PtIn polymorphs (±1.3 kJ/mol)

1) C2/m, 36.4 Å³ per formula unit, energy above the lowest 0.0 kJ/mol
   In: 6 Pt at 2.64–2.76 Å, 6 In at 3.16 Å
   In: 6 Pt at 2.67–2.84 Å, 5 In at 3.16–3.30 Å
   In: 8 Pt at 2.74–3.15 Å, 3 In at 3.16–3.35 Å
   Pt: 6 In at 2.76 Å, 4 Pt at 2.84 Å
   Pt: 7 In at 2.64–3.15 Å, 4 Pt at 2.84–2.93 Å
   Pt: 7 In at 2.76–2.95 Å, 5 Pt at 2.84–3.32 Å

2) R-3m, 35.0 Å³ per formula unit, energy above the lowest 39.5 kJ/mol
   In: 6 Pt at 2.77 Å, 6 In at 3.09 Å
   Pt: 6 In at 2.77 Å, 6 Pt at 3.09 Å

* * *

PtIn3 polymorphs (±0.6 kcal/mol)

1) P-3m1, 91.0 Å³ per formula unit, energy above the lowest 0.0 kcal/mol
   In: 3 Pt at 2.74 Å, 6 In at 3.08–3.21 Å
   In: 2 Pt at 2.65 Å, 6 In at 3.08 Å
   Pt: 8 In at 2.65–2.74 Å
2) Pm-3m, 80.6 Å³ per formula unit, energy above the lowest 25.8 kcal/mol
   In: 8 In at 3.05 Å, 4 Pt at 3.05 Å
   Pt: 12 In at 3.05 Å

* * *

PtN polymorphs (±7 meV/atom)

a) Fm-3m, 21.7 Å³ per formula unit, relative energy 535 meV/atom; a = 4.428 Å
   Pt (0.500, 0.000, 0.500): 6 N at 2.21 Å
   N (0.500, 0.000, 0.000): 6 Pt at 2.21 Å
b) C2/c, 23.6 Å³ per formula unit, relative energy 0 meV/atom; a = 4.232 Å, b = 4.788 Å, c = 4.869 Å, β = 106.6 °
   Pt (0.250, 0.750, 0.500): 4 N at 2.02–2.06 Å
   N (0.000, 0.928, 0.750): 4 Pt at 2.02–2.06 Å
c) F-43m, 26.4 Å³ per formula unit, relative energy 491 meV/atom; a = 4.724 Å
   Pt (0.750, 0.750, 0.250): 4 N at 2.05 Å
   N (0.500, 0.500, 0.500): 4 Pt at 2.05 Å

* * *

PtN2Br3 polymorphs

A) P1, 154.4 Å³ per formula unit, relative energy 1089 meV/atom
   Pt: 2 N at 1.69–2.06 Å, 1 to 4 Br at 2.39–2.49 Å
   Br: 0 to 1 Pt at 2.39–2.49 Å, 0 to 1 N at 1.75–1.79 Å
   N: 0 to 1 Br at 1.75–1.79 Å, 1 Pt at 1.69–2.06 Å

B) P1, 158.3 Å³ per formula unit, relative energy 714 meV/atom
   Pt: 2 to 3 N at 1.69–2.12 Å, 1 to 4 Br at 2.40–2.53 Å
   Br: 0 to 1 N at 1.77–2.14 Å, 0 to 1 Br at 2.56 Å, 0 to 2 Pt at 2.40–2.53 Å
   N: 0 to 2 Pt at 1.69–2.12 Å, 0 to 1 N at 1.10–1.31 Å, 0 to 1 Br at 1.77–2.14 Å

C) P1, 142.5 Å³ per formula unit, relative energy 0 meV/atom
   Pt: 1 N at 2.03 Å, 5 Br at 2.39–2.76 Å
   Br: 1 to 2 Pt at 2.39–2.76 Å
   N: 1 N at 1.10 Å, 0 to 1 Pt at 2.03 Å

D) P1, 144.8 Å³ per formula unit, relative energy 1087 meV/atom
   Pt: 2 N at 1.69–1.97 Å, 1 to 5 Br at 2.39–3.16 Å
   Br: 0 to 2 Pt at 2.39–3.16 Å, 0 to 1 N at 1.76–1.82 Å
   N: 0 to 1 Br at 1.76–1.82 Å, 1 Pt at 1.69–1.97 Å